## Crystal structures (calculated, from a machine-learned potential, ±1.5 kcal/mol per atom)

### Mn2Cr3N2O12
Space group P2_1 (No. 4), 76 atoms in the conventional cell
Cell: a = 10.074 Å, b = 10.399 Å, c = 10.169 Å, β = 90.30 °
Mn ×2 at 0.4150 0.3369 0.3346; neighbours 6 O at 1.86–2.16 Å
Mn ×2 at 0.0891 0.1681 0.8371; neighbours 6 O at 1.88–2.15 Å
Mn ×2 at 0.1371 0.6025 0.6043; neighbours 6 O at 1.87–2.20 Å
Mn ×2 at 0.3607 0.8979 0.1095; neighbours 6 O at 1.89–2.18 Å
Cr ×2 at 0.7250 0.3832 0.1995; neighbours 4 O at 1.61–1.68 Å
Cr ×2 at 0.7829 0.1244 0.7018; neighbours 4 O at 1.61–1.69 Å
Cr ×2 at 0.3740 0.2159 0.0177; neighbours 4 O at 1.61–1.67 Å
Cr ×2 at 0.8690 0.7876 0.4920; neighbours 4 O at 1.62–1.68 Å
Cr ×2 at 0.5524 0.0157 0.3777; neighbours 4 O at 1.61–1.67 Å
Cr ×2 at 0.0483 0.9720 0.1306; neighbours 4 O at 1.62–1.68 Å
N ×2 at 0.7174 0.0458 0.0372
N ×2 at 0.7801 0.4597 0.5309
N ×2 at 0.9321 0.8205 0.8245
N ×2 at 0.5642 0.6767 0.3223
O ×2 at 0.7330 0.3398 0.0408; neighbours 1 Cr at 1.68 Å, 1 Mn at 1.89 Å
O ×2 at 0.7702 0.1656 0.5414; neighbours 1 Cr at 1.69 Å, 1 Mn at 1.87 Å
O ×2 at 0.4220 0.0687 0.0005; neighbours 1 Cr at 1.61 Å, 1 Mn at 2.18 Å
O ×2 at 0.9186 0.9348 0.5098; neighbours 1 Cr at 1.62 Å, 1 Mn at 2.17 Å
O ×2 at 0.7124 0.0066 0.3364; neighbours 1 Cr at 1.67 Å, 1 Mn at 1.91 Å
O ×2 at 0.2099 0.9891 0.1692; neighbours 1 Cr at 1.68 Å, 1 Mn at 1.89 Å
O ×2 at 0.4729 0.4348 0.4838; neighbours 1 Cr at 1.66 Å, 1 Mn at 1.92 Å
O ×2 at 0.0200 0.0482 0.9946; neighbours 1 Cr at 1.62 Å, 1 Mn at 2.15 Å
O ×2 at 0.2951 0.4905 0.2719; neighbours 1 Cr at 1.62 Å, 1 Mn at 2.10 Å
O ×2 at 0.8023 0.5223 0.2183; neighbours 1 Cr at 1.65 Å, 1 Mn at 1.95 Å
O ×2 at 0.2746 0.2654 0.4274; neighbours 1 Cr at 1.68 Å, 1 Mn at 1.86 Å
O ×2 at 0.7725 0.7353 0.0582; neighbours 1 Cr at 1.67 Å, 1 Mn at 1.88 Å
O ×2 at 0.7144 0.2371 0.7867; neighbours 1 Cr at 1.61 Å, 1 Mn at 2.12 Å
O ×2 at 0.7957 0.2715 0.2840; neighbours 1 Cr at 1.61 Å, 1 Mn at 2.20 Å
O ×2 at 0.5158 0.8136 0.0484; neighbours 1 Cr at 1.65 Å, 1 Mn at 1.90 Å
O ×2 at 0.0181 0.1867 0.4480; neighbours 1 Cr at 1.66 Å, 1 Mn at 1.87 Å
O ×2 at 0.9588 0.0353 0.2484; neighbours 1 Cr at 1.64 Å, 1 Mn at 1.92 Å
O ×2 at 0.4611 0.9545 0.2579; neighbours 1 Cr at 1.65 Å, 1 Mn at 1.91 Å
O ×2 at 0.5665 0.3981 0.2422; neighbours 1 Cr at 1.66 Å, 1 Mn at 1.91 Å
O ×2 at 0.9431 0.1051 0.7415; neighbours 1 Cr at 1.67 Å, 1 Mn at 1.88 Å
O ×2 at 0.3593 0.2459 0.1766; neighbours 1 Cr at 1.65 Å, 1 Mn at 1.94 Å
O ×2 at 0.8462 0.7608 0.3362; neighbours 1 Cr at 1.62 Å, 1 Mn at 2.11 Å
O ×2 at 0.5181 0.1656 0.3984; neighbours 1 Cr at 1.61 Å, 1 Mn at 2.16 Å
O ×2 at 0.0135 0.8173 0.1122; neighbours 1 Cr at 1.66 Å, 1 Mn at 1.94 Å
Volume 266.3 Å³ per formula unit, formation energy −433 kcal/mol

### K2PuCl6
Space group P-1 (No. 2), 9 atoms in the conventional cell
Cell: a = 7.102 Å, b = 7.148 Å, c = 7.153 Å, α = 61.34 °, β = 61.73 °, γ = 61.18 °
K ×2 at 0.2416 0.2621 0.2714; neighbours 9 Cl at 3.12–3.91 Å
Pu ×1 at 0.0000 0.0000 0.0000; neighbours 6 Cl at 2.58 Å
Cl ×2 at 0.6653 0.2642 0.8430; neighbours 1 Pu at 2.58 Å, 3 K at 3.12–3.91 Å
Cl ×2 at 0.7976 0.7040 0.2708; neighbours 1 Pu at 2.58 Å, 3 K at 3.21–3.90 Å
Cl ×2 at 0.1931 0.8164 0.6915; neighbours 1 Pu at 2.58 Å, 3 K at 3.19–3.90 Å
Volume 264.9 Å³ per formula unit, formation energy −457 kcal/mol

### Cd2ZrH12O6F8
Space group C2/c (No. 15), 116 atoms in the conventional cell
Cell: a = 11.389 Å, b = 8.185 Å, c = 12.642 Å, β = 111.46 °
Zr ×4 at 0.5000 0.7352 0.7500; neighbours 8 F at 2.09–2.13 Å
Cd ×8 at 0.1777 0.8848 0.7126; neighbours 3 O at 2.19–2.32 Å, 4 F at 2.29–2.47 Å
H ×8 at 0.9416 0.5871 0.8589; neighbours 1 O at 0.98 Å
H ×8 at 0.9511 0.6837 0.9696; neighbours 1 O at 0.98 Å
H ×8 at 0.7658 0.6728 0.6006; neighbours 1 O at 0.98 Å
H ×8 at 0.8916 0.7575 0.6131; neighbours 1 O at 0.98 Å
H ×8 at 0.7751 0.4173 0.5497; neighbours 1 O at 0.98 Å
H ×8 at 0.1339 0.9691 0.4808; neighbours 1 O at 0.98 Å
O ×8 at 0.9643 0.6929 0.8975; neighbours 2 H at 0.98 Å, 1 Cd at 2.32 Å
O ×8 at 0.1866 0.7738 0.8734; neighbours 2 H at 0.98 Å, 1 Cd at 2.19 Å
O ×8 at 0.7028 0.4772 0.5547; neighbours 2 H at 0.98 Å, 1 Cd at 2.25 Å
F ×8 at 0.4908 0.5311 0.6445; neighbours 1 Zr at 2.12 Å, 1 Cd at 2.32 Å
F ×8 at 0.6864 0.6486 0.7847; neighbours 1 Zr at 2.13 Å, 2 Cd at 2.33–2.47 Å
F ×8 at 0.8904 0.4302 0.7723; neighbours 1 Zr at 2.11 Å, 1 Cd at 2.29 Å
F ×8 at 0.5895 0.8170 0.9168; neighbours 1 Zr at 2.09 Å
Volume 274.2 Å³ per formula unit, formation energy −1277 kcal/mol

### ThFe2Ni3
Space group P6/mmm (No. 191), 6 atoms in the conventional cell
Cell: a = 5.028 Å, c = 3.970 Å
Th ×1 at 0.0000 0.0000 0.0000; neighbours 6 Fe at 2.90 Å, 12 Ni at 3.20 Å, 8 Th at 3.97–5.03 Å
Fe ×2 at 0.3333 0.6667 0.0000; neighbours 6 Ni at 2.46 Å, 3 Fe at 2.90 Å, 3 Th at 2.90 Å
Ni ×3 at 0.5000 0.0000 0.5000; neighbours 4 Fe at 2.46 Å, 4 Ni at 2.51 Å, 4 Th at 3.20 Å
Volume 86.9 Å³ per formula unit, formation energy −26 kcal/mol